Relaxed crystal structures (calculated, machine-learned potential, ±0.03 eV per atom)

### Ca2CdBr6O12
Space group P1 (No. 1), 42 atoms in the conventional cell
Cell: a = 6.863 Å, b = 6.863 Å, c = 18.160 Å, α = 87.39 °, β = 87.33 °, γ = 71.61 °
Ca ×1 at 0.9172 0.3254 0.0297; neighbours 7 O at 2.32–2.63 Å
Ca ×1 at 0.7399 0.1059 0.4904; neighbours 6 O at 2.33–2.48 Å
Ca ×1 at 0.1081 0.7418 0.9913; neighbours 6 O at 2.33–2.48 Å
Ca ×1 at 0.3234 0.9147 0.5288; neighbours 7 O at 2.32–2.63 Å
Cd ×1 at 0.5186 0.1627 0.9906; neighbours 4 O at 2.27–2.43 Å
Cd ×1 at 0.1605 0.5159 0.4899; neighbours 4 O at 2.27–2.43 Å
Br ×1 at 0.1097 0.9921 0.1648; neighbours 1 O at 1.83 Å
Br ×1 at 0.0675 0.8228 0.3519; neighbours 1 O at 1.83 Å
Br ×1 at 0.8263 0.0689 0.8526; neighbours 1 O at 1.83 Å
Br ×1 at 0.9902 0.1079 0.6636; neighbours 1 O at 1.83 Å
Br ×1 at 0.5785 0.6178 0.8875; neighbours 2 O at 1.71–1.73 Å
Br ×1 at 0.3879 0.3987 0.6364; neighbours 2 O at 1.71–1.74 Å
Br ×1 at 0.4007 0.3901 0.1373; neighbours 2 O at 1.71–1.74 Å
Br ×1 at 0.6153 0.5750 0.3863; neighbours 2 O at 1.71–1.73 Å
Br ×1 at 0.5750 0.8082 0.0683; neighbours 1 O at 1.79 Å
Br ×1 at 0.2590 0.2373 0.3850; neighbours 1 O at 1.80 Å
Br ×1 at 0.2409 0.2622 0.8854; neighbours 1 O at 1.80 Å
Br ×1 at 0.8056 0.5733 0.5676; neighbours 1 O at 1.79 Å
O ×1 at 0.6029 0.4541 0.9641; neighbours 1 Br at 1.73 Å, 1 Cd at 2.28 Å, 1 Ca at 2.41 Å
O ×1 at 0.4097 0.2488 0.5599; neighbours 1 Br at 1.74 Å, 1 Cd at 2.43 Å, 2 Ca at 2.48–2.63 Å
O ×1 at 0.2509 0.4117 0.0607; neighbours 1 Br at 1.74 Å, 1 Cd at 2.43 Å, 2 Ca at 2.48–2.63 Å
O ×1 at 0.4521 0.6000 0.4631; neighbours 1 Br at 1.73 Å, 1 Cd at 2.28 Å, 1 Ca at 2.41 Å
O ×1 at 0.9453 0.6059 0.7543; neighbours 1 O at 1.21 Å
O ×1 at 0.4908 0.8012 0.7191; neighbours 1 O at 1.21 Å
O ×1 at 0.9677 0.5111 0.2297; neighbours 1 O at 1.21 Å
O ×1 at 0.6417 0.1048 0.2656; neighbours 1 O at 1.21 Å
O ×1 at 0.8018 0.4941 0.2192; neighbours 1 O at 1.21 Å
O ×1 at 0.6065 0.9476 0.2542; neighbours 1 O at 1.21 Å
O ×1 at 0.1025 0.6417 0.7650; neighbours 1 O at 1.21 Å
O ×1 at 0.5089 0.9661 0.7307; neighbours 1 O at 1.21 Å
O ×1 at 0.8434 0.6671 0.0601; neighbours 1 Br at 1.79 Å, 2 Ca at 2.32 Å
O ×1 at 0.4686 0.0461 0.4281; neighbours 1 Br at 1.80 Å, 2 Ca at 2.32–2.37 Å
O ×1 at 0.0485 0.4703 0.9290; neighbours 1 Br at 1.80 Å, 2 Ca at 2.32–2.37 Å
O ×1 at 0.6647 0.8417 0.5594; neighbours 1 Br at 1.79 Å, 2 Ca at 2.32 Å
O ×1 at 0.8539 0.0436 0.9527; neighbours 1 Br at 1.83 Å, 1 Cd at 2.27 Å, 2 Ca at 2.35–2.59 Å
O ×1 at 0.9973 0.1487 0.5635; neighbours 1 Br at 1.83 Å, 2 Ca at 2.36–2.38 Å
O ×1 at 0.1503 0.9993 0.0646; neighbours 1 Br at 1.83 Å, 2 Ca at 2.36–2.38 Å
O ×1 at 0.0418 0.8511 0.4519; neighbours 1 Br at 1.83 Å, 1 Cd at 2.27 Å, 2 Ca at 2.35–2.59 Å
O ×1 at 0.6389 0.2597 0.1010; neighbours 1 Br at 1.71 Å, 1 Cd at 2.40 Å, 1 Ca at 2.40 Å
O ×1 at 0.7908 0.3367 0.3980; neighbours 1 Br at 1.71 Å, 1 Ca at 2.35 Å
O ×1 at 0.3389 0.7914 0.8987; neighbours 1 Br at 1.71 Å, 1 Ca at 2.34 Å
O ×1 at 0.2577 0.6368 0.6001; neighbours 1 Br at 1.71 Å, 1 Cd at 2.40 Å, 1 Ca at 2.40 Å
Volume 405.2 Å³ per formula unit, formation energy -14.45 eV per formula unit

### Ca2CdBr6O12
Space group Cc (No. 9), 84 atoms in the conventional cell
Cell: a = 14.146 Å, b = 8.817 Å, c = 15.499 Å, β = 113.44 °
Ca ×4 at 0.8845 0.5272 0.5072; neighbours 5 O at 2.25–2.65 Å
Ca ×4 at 0.6390 0.0420 0.0163; neighbours 5 O at 2.25–2.58 Å
Cd ×4 at 0.9830 0.0084 0.4623; neighbours 2 O at 2.05–2.07 Å
Br ×4 at 0.0101 0.2580 0.6329; neighbours 1 O at 1.82 Å
Br ×4 at 0.9843 0.3122 0.8680; neighbours 1 O at 1.81 Å
Br ×4 at 0.7575 0.8469 0.3618; neighbours 2 O at 1.71 Å
Br ×4 at 0.7211 0.3888 0.1283; neighbours 2 O at 1.70–1.72 Å
Br ×4 at 0.5399 0.2772 0.6192; neighbours 1 O at 1.81 Å
Br ×4 at 0.9397 0.7415 0.8367; neighbours 1 O at 1.80 Å
O ×4 at 0.2548 0.1825 0.4194; neighbours 1 Br at 1.71 Å, 1 Ca at 2.26 Å
O ×4 at 0.7522 0.2020 0.1212; neighbours 1 Br at 1.72 Å, 1 Ca at 2.26 Å
O ×4 at 0.7423 0.3200 0.4226; neighbours 1 O at 1.20 Å, 1 Ca at 2.65 Å
O ×4 at 0.7696 0.8325 0.1040; neighbours 1 O at 1.20 Å, 1 Ca at 2.58 Å
O ×4 at 0.8229 0.1442 0.6853; neighbours 1 O at 1.20 Å
O ×4 at 0.7008 0.6882 0.8382; neighbours 1 O at 1.20 Å
O ×4 at 0.5549 0.0785 0.5969; neighbours 1 Br at 1.81 Å, 2 Ca at 2.30 Å
O ×4 at 0.9690 0.5962 0.9252; neighbours 1 Br at 1.80 Å, 2 Ca at 2.30–2.33 Å
O ×4 at 0.5062 0.3887 0.3590; neighbours 1 Br at 1.81 Å, 1 Cd at 2.05 Å
O ×4 at 0.4619 0.4259 0.0814; neighbours 1 Br at 1.82 Å, 1 Cd at 2.07 Å
O ×4 at 0.8126 0.5030 0.6122; neighbours 1 Br at 1.70 Å, 1 Ca at 2.25 Å
O ×4 at 0.1984 0.5176 0.9022; neighbours 1 Br at 1.71 Å, 1 Ca at 2.25 Å
Volume 443.4 Å³ per formula unit, formation energy -12.08 eV per formula unit